Mixtures of solids and their lowest-energy products at 0 K (computed)

InI3 + Dy ⟶ In + DyI3
Formation energies (eV): InI3 -2.32; Dy 0.00; In 0.00; DyI3 -6.05.
ΔE = 1×(0.00) + 1×(-6.05) − 1×(-2.32) − 1×(0.00) = -3.73 ± 0.1 eV

4 ReF7 + 7 Pu ⟶ 4 Re + 7 PuF4
Formation energies (eV): ReF7 -15.410; Pu 0.000; Re 0.000; PuF4 -18.994.
ΔE = 4×(0.000) + 7×(-18.994) − 4×(-15.410) − 7×(0.000) ≈ -71.32 ± 0.8 eV

3 TcCl4 + 4 Pr ⟶ 3 Tc + 4 PrCl3
Formation energies (eV): TcCl4 -4.031; Pr 0.000; Tc 0.000; PrCl3 -10.793.
ΔE = 3×(0.000) + 4×(-10.793) − 3×(-4.031) − 4×(0.000) ≈ -31.08 ± 0.4 eV

* * *

3 PtSe2 + 4 Tb = 3 Pt + 2 Tb2Se3   -418 ± 11 kcal/mol
PrBr3 + Cu: no products of lower energy found
PtI2 + Mn = Pt + MnI2   -54 ± 1.8 kcal/mol
TbCl3 + Cu: no products of lower energy found
2 CrO3 + 3 Th = 2 Cr + 3 ThO2   -605 ± 5 kcal/mol
H2O + CeO2: no products of lower energy found

* * *

MgF2 + TiF4 ⟶ MgTiF6
Formation energies (kJ/mol): MgF2 -1127.3; TiF4 -1672.3; MgTiF6 -2843.6.
ΔE = 1×(-2843.6) − 1×(-1127.3) − 1×(-1672.3) ≈ -44 ± 6 kJ/mol

TaBr5 + CsBr: no products of lower energy found

SrBr2 + BiBr3: no products of lower energy found

* * *

Fe2O3 + Bi: no products of lower energy found
13 SnI2 + 13 PtI2 → 4 PtI3 + 10 SnI4 + 3 Pt3Sn   −79 ± 7 kcal/mol
Tm2S3 + CdS → CdTm2S4   −2 ± 4 kcal/mol
TcF4 + U → Tc + UF4   −225 ± 3 kcal/mol
MnSe + SrSe: no products of lower energy found
LaN + SmN: no products of lower energy found

* * *

2 AgF + Pb -> 2 Ag + PbF2
Formation energies (eV): AgF -2.1154; Pb 0.0000; Ag 0.0000; PbF2 -6.9647.
ΔE = 2×(0.0000) + 1×(-6.9647) − 2×(-2.1154) − 1×(0.0000) ≈ -2.73 ± 0.1 eV

HgBr2 + MnBr2: no products of lower energy found

Tm2S3 + 3 Sr -> 2 Tm + 3 SrS
Formation energies (eV): Tm2S3 -11.82; Sr 0.00; Tm 0.00; SrS -4.97.
ΔE = 2×(0.00) + 3×(-4.97) − 1×(-11.82) − 3×(0.00) = -3.09 ± 0.3 eV

LiCl + UCl6: no products of lower energy found

* * *

3 H2Se + 2 Ga ⟶ 3 H2 + Ga2Se3   -86 ± 13 kcal/mol
SnI4 + YI3: no products of lower energy found
KBr + TlBr3 ⟶ KTlBr4   -7 ± 1 kcal/mol
BeSe + TiSe2: no products of lower energy found
Lu2Te3 + TiTe2: no products of lower energy found
TiCl4 + 4 Na ⟶ Ti + 4 NaCl   -197 ± 4 kcal/mol